Relaxed crystal structure (computed, ±5 kJ/mol per atom)

Na3RhH6
Space group Pnma (No. 62), 40 atoms in the conventional cell
Cell: a = 9.235 Å, b = 5.187 Å, c = 9.487 Å
Na ×4 at 0.7185 0.2500 0.7495; neighbours 7 H at 2.12–2.61 Å
Na ×4 at 0.8972 0.2500 0.4670; neighbours 10 H at 2.20–2.62 Å
Na ×4 at 0.5449 0.2500 0.3734; neighbours 8 H at 2.37–2.74 Å
H ×4 at 0.8126 0.2500 0.2499; neighbours 1 Rh at 1.65 Å, 5 Na at 2.20–2.74 Å
H ×4 at 0.6262 0.2500 0.9545; neighbours 1 Rh at 1.64 Å, 4 Na at 2.12–2.60 Å
H ×8 at 0.3903 0.5305 0.8368; neighbours 1 Rh at 1.65 Å, 4 Na at 2.30–2.58 Å
H ×8 at 0.6690 0.5223 0.5360; neighbours 1 Rh at 1.67 Å, 4 Na at 2.39–2.62 Å
Rh ×4 at 0.7218 0.2500 0.1002; neighbours 6 H at 1.64–1.67 Å
Volume 113.6 Å³ per formula unit, formation energy -342 kJ/mol

Relaxed crystal structures

Na4RuH6
Space group R-3c (No. 167), 66 atoms in the conventional cell
Cell: a = 8.998 Å, c = 11.204 Å
Na ×6 at 0.3333 0.6667 0.9167; neighbours 6 H at 2.30 Å
Na ×18 at 0.3788 0.3788 0.2500; neighbours 8 H at 2.38–2.71 Å
H ×36 at 0.4738 0.8380 0.0776; neighbours 1 Ru at 1.74 Å, 5 Na at 2.30–2.71 Å
Ru ×6 at 0.3333 0.6667 0.1667; neighbours 6 H at 1.74 Å
Volume 130.9 Å³ per formula unit, formation energy -317 kJ/mol

NaHS
Space group P2_1/m (No. 11), 6 atoms in the conventional cell
Cell: a = 3.894 Å, b = 4.435 Å, c = 5.900 Å, β = 99.72 °
Na ×2 at 0.7362 0.2500 0.2674; neighbours 6 S at 2.85–3.05 Å
H ×2 at 0.0494 0.2500 0.8946; neighbours 1 S at 1.34 Å
S ×2 at 0.7430 0.2500 0.7511; neighbours 1 H at 1.34 Å, 6 Na at 2.85–3.05 Å
Volume 50.2 Å³ per formula unit, formation energy -241 kJ/mol

NbH
Space group I4/mmm (No. 139), 4 atoms in the conventional cell
Cell: a = 3.199 Å, c = 3.875 Å
Nb ×2 at 0.5000 0.5000 0.5000; neighbours 6 H at 1.94–2.26 Å
H ×2 at 0.0000 0.0000 0.5000; neighbours 6 Nb at 1.94–2.26 Å
Volume 19.8 Å³ per formula unit, formation energy -28 kJ/mol

NbH4
Space group I4 (No. 79), 10 atoms in the conventional cell
Cell: a = 4.476 Å, c = 2.939 Å
Nb ×2 at 0.0000 0.0000 0.1542; neighbours 12 H at 1.90–2.15 Å
H ×8 at 0.7108 0.8889 0.7115; neighbours 3 Nb at 1.90–2.15 Å
Volume 29.4 Å³ per formula unit, formation energy 63 kJ/mol

NbH2
Space group Fm-3m (No. 225), 12 atoms in the conventional cell
Cell: a = 4.526 Å
Nb ×4 at 0.5000 0.0000 0.0000; neighbours 8 H at 1.96 Å
H ×8 at 0.2500 0.7500 0.2500; neighbours 4 Nb at 1.96 Å
Volume 23.2 Å³ per formula unit, formation energy -72 kJ/mol

NbHO3
Space group P1 (No. 1), 20 atoms in the conventional cell
Cell: a = 5.286 Å, b = 5.838 Å, c = 7.624 Å, α = 111.04 °, β = 95.72 °, γ = 105.18 °
Nb ×1 at 0.1834 0.5300 0.1525; neighbours 6 O at 1.88–2.19 Å
Nb ×1 at 0.4357 0.6757 0.6279; neighbours 7 O at 1.82–2.54 Å
Nb ×1 at 0.4085 0.0583 0.0571; neighbours 8 O at 2.06–2.20 Å
Nb ×1 at 0.9756 0.9710 0.4056; neighbours 6 O at 1.77–2.70 Å
H ×1 at 0.7568 0.4720 0.2855; neighbours 1 O at 0.97 Å
H ×1 at 0.9777 0.6432 0.7855; neighbours 1 O at 0.98 Å
H ×1 at 0.6148 0.2973 0.6302; neighbours 1 O at 0.97 Å
H ×1 at 0.3915 0.3395 0.8541; neighbours 1 O at 0.98 Å
O ×1 at 0.7378 0.7849 0.5083; neighbours 2 Nb at 1.86–1.99 Å
O ×1 at 0.1237 0.3057 0.5547; neighbours 2 Nb at 1.77–2.19 Å
O ×1 at 0.7849 0.3858 0.1570; neighbours 1 H at 0.97 Å, 2 Nb at 2.06–2.20 Å
O ×1 at 0.1721 0.7333 0.8160; neighbours 1 H at 0.98 Å, 2 Nb at 2.08–2.10 Å
O ×1 at 0.6343 0.4729 0.7141; neighbours 1 H at 0.97 Å, 1 Nb at 2.00 Å
O ×1 at 0.3470 0.3645 0.2782; neighbours 3 Nb at 1.88–2.54 Å
O ×1 at 0.2223 0.7753 0.4546; neighbours 3 Nb at 1.99–2.19 Å
O ×1 at 0.6378 0.0288 0.2868; neighbours 1 O at 1.50 Å, 2 Nb at 2.08–2.11 Å
O ×1 at 0.5310 0.7679 0.1232; neighbours 1 O at 1.50 Å, 3 Nb at 2.08–2.70 Å
O ×1 at 0.6096 0.9759 0.8365; neighbours 2 Nb at 1.82–2.06 Å
O ×1 at 0.0881 0.8606 0.1619; neighbours 3 Nb at 1.95–2.18 Å
O ×1 at 0.2582 0.2659 0.9159; neighbours 1 H at 0.98 Å, 2 Nb at 2.06–2.13 Å
Volume 51.7 Å³ per formula unit, formation energy -948 kJ/mol

NbHPO5
Space group P1 (No. 1), 16 atoms in the conventional cell
Cell: a = 5.681 Å, b = 6.234 Å, c = 6.758 Å, α = 65.27 °, β = 70.09 °, γ = 68.62 °
Nb ×1 at 0.9010 0.4885 0.5285; neighbours 7 O at 1.81–2.34 Å
Nb ×1 at 0.8141 0.1196 0.0471; neighbours 6 O at 1.78–2.26 Å
P ×1 at 0.7368 0.9506 0.6559; neighbours 1 H at 1.38 Å, 3 O at 1.49–1.64 Å
P ×1 at 0.3057 0.1799 0.2043; neighbours 1 H at 1.41 Å, 2 O at 1.56 Å
H ×1 at 0.5095 0.9488 0.6249; neighbours 1 P at 1.38 Å
H ×1 at 0.2878 0.9866 0.4098; neighbours 1 P at 1.41 Å
O ×1 at 0.8016 0.1991 0.4573; neighbours 1 O at 1.47 Å, 1 P at 1.64 Å, 1 Nb at 2.34 Å
O ×1 at 0.9658 0.7430 0.6045; neighbours 1 P at 1.53 Å, 1 Nb at 2.04 Å
O ×1 at 0.8239 0.8223 0.2487; neighbours 2 Nb at 1.78–2.17 Å
O ×1 at 0.6279 0.4979 0.8376; neighbours 1 O at 1.47 Å, 2 Nb at 2.15–2.26 Å
O ×1 at 0.6942 0.9799 0.8737; neighbours 1 P at 1.49 Å, 1 Nb at 2.10 Å
O ×1 at 0.1342 0.1554 0.0812; neighbours 1 P at 1.56 Å, 1 Nb at 2.01 Å
O ×1 at 0.6445 0.2868 0.2919; neighbours 1 O at 1.47 Å, 1 Nb at 2.09 Å
O ×1 at 0.0521 0.2008 0.7176; neighbours 2 Nb at 1.81–2.13 Å
O ×1 at 0.1664 0.4179 0.2677; neighbours 1 P at 1.57 Å, 1 Nb at 1.98 Å
O ×1 at 0.5345 0.5230 0.6494; neighbours 1 O at 1.47 Å, 1 Nb at 1.93 Å
Volume 98.7 Å³ per formula unit, formation energy -1230 kJ/mol

Nb2H3P4O16
Space group P1 (No. 1), 25 atoms in the conventional cell
Cell: a = 5.015 Å, b = 7.263 Å, c = 8.143 Å, α = 90.12 °, β = 90.69 °, γ = 105.12 °
Nb ×1 at 0.0009 0.4964 0.0039; neighbours 6 O at 1.93–1.99 Å
Nb ×1 at 0.4982 0.0008 0.4991; neighbours 6 O at 1.95–2.10 Å
P ×1 at 0.1234 0.2717 0.6508; neighbours 4 O at 1.51–1.54 Å
P ×1 at 0.3818 0.2191 0.1470; neighbours 4 O at 1.47–1.57 Å
P ×1 at 0.6143 0.7701 0.8507; neighbours 4 O at 1.52 Å
P ×1 at 0.8734 0.7294 0.3491; neighbours 4 O at 1.51–1.54 Å
H ×1 at 0.3522 0.5657 0.5962; neighbours 1 O at 0.98 Å
H ×1 at 0.6402 0.4348 0.4007; neighbours 1 O at 0.98 Å
H ×1 at 0.9511 0.9848 0.9839; neighbours 1 O at 1.02 Å
O ×1 at 0.1350 0.8376 0.4405; neighbours 1 P at 1.53 Å, 1 Nb at 1.95 Å
O ×1 at 0.0559 0.3373 0.8205; neighbours 1 P at 1.53 Å, 1 Nb at 1.95 Å
O ×1 at 0.2089 0.3706 0.1461; neighbours 1 P at 1.57 Å, 1 Nb at 1.93 Å
O ×1 at 0.2343 0.4505 0.5446; neighbours 1 H at 0.98 Å, 1 P at 1.54 Å
O ×1 at 0.3519 0.6799 0.9471; neighbours 1 P at 1.53 Å, 1 Nb at 1.97 Å
O ×1 at 0.5293 0.7947 0.6732; neighbours 1 P at 1.53 Å, 1 Nb at 2.10 Å
O ×1 at 0.2277 0.0381 0.0705; neighbours 1 P at 1.47 Å
O ×1 at 0.3223 0.1485 0.6665; neighbours 1 P at 1.51 Å, 1 Nb at 2.07 Å
O ×1 at 0.6771 0.8545 0.3321; neighbours 1 P at 1.51 Å, 1 Nb at 2.07 Å
O ×1 at 0.7653 0.9629 0.9241; neighbours 1 H at 1.02 Å, 1 P at 1.52 Å
O ×1 at 0.4687 0.2056 0.3277; neighbours 1 P at 1.54 Å, 1 Nb at 2.07 Å
O ×1 at 0.6541 0.3201 0.0565; neighbours 1 P at 1.57 Å, 1 Nb at 1.93 Å
O ×1 at 0.7559 0.5503 0.4537; neighbours 1 H at 0.98 Å, 1 P at 1.54 Å
O ×1 at 0.8013 0.6330 0.8536; neighbours 1 P at 1.54 Å, 1 Nb at 1.99 Å
O ×1 at 0.9445 0.6642 0.1802; neighbours 1 P at 1.53 Å, 1 Nb at 1.95 Å
O ×1 at 0.8611 0.1611 0.5618; neighbours 1 P at 1.52 Å, 1 Nb at 1.95 Å
Volume 286.3 Å³ per formula unit, formation energy -5577 kJ/mol